Crystal structures (calculated, from a machine-learned potential, ±1.2 kcal/mol per atom)

### NiW2O8
Space group P-1 (No. 2), 11 atoms in the conventional cell
Cell: a = 4.742 Å, b = 4.992 Å, c = 6.584 Å, α = 68.44 °, β = 80.17 °, γ = 73.63 °
Ni ×1 at 0.0000 0.5000 0.5000; neighbours 6 O at 1.85–1.87 Å
W ×2 at 0.7409 0.1536 0.3148; neighbours 6 O at 1.69–2.38 Å
O ×2 at 0.6496 0.1903 0.0671; neighbours 1 W at 1.69 Å
O ×2 at 0.8825 0.4810 0.2505; neighbours 1 W at 1.82 Å, 1 Ni at 1.86 Å
O ×2 at 0.6392 0.7559 0.5237; neighbours 1 Ni at 1.85 Å, 2 W at 1.96–2.09 Å
O ×2 at 0.8926 0.1400 0.6452; neighbours 1 Ni at 1.87 Å, 2 W at 1.92–2.38 Å
Volume 138.7 Å³ per formula unit, formation energy -425 kcal/mol

### CsMgMnHP3O10
Space group P1 (No. 1), 17 atoms in the conventional cell
Cell: a = 6.307 Å, b = 6.440 Å, c = 7.442 Å, α = 68.92 °, β = 89.82 °, γ = 73.10 °
Cs ×1 at 0.0220 0.5198 0.0283; neighbours 10 O at 3.03–3.68 Å, 1 H at 3.20 Å
Mg ×1 at 0.6722 0.0043 0.3514; neighbours 4 O at 1.96–2.02 Å
Mn ×1 at 0.3104 0.9922 0.7215; neighbours 5 O at 2.04–2.15 Å
P ×1 at 0.3748 0.5204 0.5680; neighbours 4 O at 1.48–1.60 Å
P ×1 at 0.7824 0.1446 0.6072; neighbours 4 O at 1.49–1.61 Å
P ×1 at 0.4760 0.8101 0.1977; neighbours 4 O at 1.49–1.63 Å
H ×1 at 0.8079 0.1250 0.0336; neighbours 1 Cs at 3.20 Å
O ×1 at 0.2397 0.3569 0.6217; neighbours 1 P at 1.49 Å, 1 Mn at 2.10 Å, 1 Cs at 3.68 Å
O ×1 at 0.3206 0.7104 0.6440; neighbours 1 P at 1.48 Å, 1 Mn at 2.08 Å, 1 Cs at 3.47 Å
O ×1 at 0.8383 0.2000 0.3993; neighbours 1 P at 1.52 Å, 1 Mg at 1.98 Å, 1 Cs at 3.24 Å
O ×1 at 0.7209 0.7319 0.2774; neighbours 1 P at 1.53 Å, 1 Mg at 1.96 Å, 1 Cs at 3.03 Å
O ×1 at 0.4331 0.7970 0.0056; neighbours 1 P at 1.49 Å, 1 Mn at 2.04 Å, 2 Cs at 3.52–3.60 Å
O ×1 at 0.9728 0.0429 0.7636; neighbours 1 P at 1.49 Å, 1 Mn at 2.10 Å, 1 Cs at 3.15 Å
O ×1 at 0.3769 0.0467 0.2167; neighbours 1 P at 1.53 Å, 1 Mg at 2.02 Å, 1 Cs at 3.04 Å
O ×1 at 0.6326 0.3769 0.6356; neighbours 2 P at 1.60 Å
O ×1 at 0.3601 0.6249 0.3379; neighbours 2 P at 1.59–1.63 Å, 1 Cs at 3.51 Å
O ×1 at 0.6340 0.9858 0.6261; neighbours 1 P at 1.55 Å, 1 Mg at 2.02 Å, 1 Mn at 2.15 Å, 1 Cs at 3.64 Å
Volume 268.1 Å³ per formula unit, formation energy -891 kcal/mol

### SbO2
Space group P6_3/mmc (No. 194), 6 atoms in the conventional cell
Cell: a = 3.372 Å, c = 10.295 Å
Sb ×2 at 0.0000 0.0000 0.0000; neighbours 6 O at 2.16 Å
O ×4 at 0.6667 0.3333 0.0902; neighbours 3 Sb at 2.16 Å
Volume 50.7 Å³ per formula unit, formation energy -66 kcal/mol